Relaxed crystal structure (calculated, ±0.05 eV per atom)

### MgNdAg2
Space group Fm-3m (No. 225), 16 atoms in the conventional cell
Cell: a = 7.066 Å
Nd ×4 at 0.5000 0.0000 0.5000; neighbours 8 Ag at 3.06 Å, 6 Mg at 3.53 Å, 12 Nd at 5.00 Å
Mg ×4 at 0.5000 0.5000 0.5000; neighbours 8 Ag at 3.06 Å, 6 Nd at 3.53 Å
Ag ×8 at 0.2500 0.2500 0.7500; neighbours 4 Mg at 3.06 Å, 4 Nd at 3.06 Å, 6 Ag at 3.53 Å
Volume 88.2 Å³ per formula unit, formation energy -0.97 eV per formula unit
Same arrangement of atoms: LaPmIr2, HoPd2Pb, HoThRu2, HoPd2In